## Relaxed crystal structures (computed, ±3 kJ/mol per atom)

### MnPO4
Space group P2_1/c (No. 14), 24 atoms in the conventional cell
Cell: a = 4.773 Å, b = 9.783 Å, c = 7.916 Å, β = 122.26 °
Mn ×4 at 0.6655 0.3837 0.9455; neighbours 5 O at 1.86–2.16 Å
P ×4 at 0.3695 0.0990 0.7515; neighbours 4 O at 1.50–1.60 Å
O ×4 at 0.9654 0.8613 0.2838; neighbours 1 P at 1.52 Å, 1 Mn at 1.93 Å
O ×4 at 0.4740 0.9489 0.8155; neighbours 1 P at 1.55 Å, 1 Mn at 1.91 Å
O ×4 at 0.6879 0.5846 0.9666; neighbours 1 P at 1.60 Å, 2 Mn at 1.97–2.16 Å
O ×4 at 0.3625 0.6986 0.6154; neighbours 1 P at 1.50 Å, 1 Mn at 1.86 Å
Volume 78.1 Å³ per formula unit, formation energy -1288 kJ/mol

### Mn4P3O12
Space group P-1 (No. 2), 38 atoms in the conventional cell
Cell: a = 7.579 Å, b = 8.109 Å, c = 9.539 Å, α = 67.46 °, β = 66.72 °, γ = 86.55 °
Mn ×2 at 0.4220 0.8004 0.5461; neighbours 5 O at 2.01–2.20 Å
Mn ×2 at 0.6507 0.9146 0.0816; neighbours 5 O at 2.00–2.17 Å
Mn ×2 at 0.6413 0.5380 0.0730; neighbours 5 O at 2.06–2.15 Å
Mn ×2 at 0.9887 0.6124 0.7055; neighbours 5 O at 1.83–2.01 Å
P ×2 at 0.9219 0.2572 0.0585; neighbours 4 O at 1.49–1.59 Å
P ×2 at 0.3087 0.5380 0.3970; neighbours 4 O at 1.50–1.56 Å
P ×2 at 0.3434 0.1424 0.2482; neighbours 4 O at 1.52–1.55 Å
O ×2 at 0.8198 0.0861 0.0925; neighbours 1 P at 1.49 Å, 1 Mn at 2.00 Å
O ×2 at 0.4853 0.6527 0.2404; neighbours 1 P at 1.55 Å, 2 Mn at 2.08–2.17 Å
O ×2 at 0.1564 0.7068 0.7754; neighbours 1 P at 1.59 Å, 2 Mn at 1.96–2.20 Å
O ×2 at 0.4349 0.0563 0.3745; neighbours 1 P at 1.54 Å, 2 Mn at 2.07–2.14 Å
O ×2 at 0.3643 0.3588 0.4851; neighbours 1 P at 1.50 Å, 1 Mn at 2.01 Å
O ×2 at 0.2369 0.6452 0.5107; neighbours 1 P at 1.56 Å, 2 Mn at 1.99–2.14 Å
O ×2 at 0.4469 0.3331 0.1279; neighbours 1 P at 1.55 Å, 2 Mn at 2.06–2.15 Å
O ×2 at 0.3806 0.0280 0.1445; neighbours 1 P at 1.54 Å, 2 Mn at 2.13–2.15 Å
O ×2 at 0.8588 0.7406 0.0083; neighbours 1 P at 1.53 Å, 2 Mn at 2.13 Å
O ×2 at 0.8715 0.4245 0.9379; neighbours 1 P at 1.55 Å, 2 Mn at 2.01–2.12 Å
O ×2 at 0.1437 0.5179 0.3487; neighbours 1 P at 1.53 Å, 1 Mn at 1.83 Å
O ×2 at 0.1312 0.1629 0.3318; neighbours 1 P at 1.52 Å, 1 Mn at 1.96 Å
Volume 247.3 Å³ per formula unit, formation energy -4425 kJ/mol

### Mn3P4O14
Space group P2_1/c (No. 14), 42 atoms in the conventional cell
Cell: a = 7.001 Å, b = 8.067 Å, c = 9.348 Å, β = 110.05 °
Mn ×4 at 0.1945 0.1302 0.0281; neighbours 6 O at 1.86–2.32 Å
Mn ×2 at 0.0000 0.0000 0.5000; neighbours 6 O at 2.05–2.23 Å
P ×4 at 0.4052 0.4563 0.2951; neighbours 4 O at 1.51–1.60 Å
P ×4 at 0.8915 0.2825 0.7008; neighbours 4 O at 1.48–1.58 Å
O ×4 at 0.1501 0.6206 0.8771; neighbours 1 P at 1.48 Å, 1 Mn at 2.05 Å
O ×4 at 0.0198 0.9088 0.8844; neighbours 1 P at 1.55 Å, 2 Mn at 1.96–2.32 Å
O ×4 at 0.2861 0.3771 0.1443; neighbours 1 P at 1.51 Å, 2 Mn at 2.23–2.25 Å
O ×4 at 0.3812 0.3592 0.4271; neighbours 1 P at 1.52 Å, 1 Mn at 1.86 Å
O ×4 at 0.6864 0.3627 0.7033; neighbours 2 P at 1.58 Å
O ×4 at 0.9830 0.7237 0.1281; neighbours 1 P at 1.54 Å, 2 Mn at 1.95–2.19 Å
O ×4 at 0.6276 0.0098 0.8198; neighbours 1 P at 1.52 Å, 1 Mn at 1.91 Å
Volume 248.0 Å³ per formula unit, formation energy -4834 kJ/mol